Crystal structures (calculated, ±0.03 eV per atom)

Bi4Si3O12
Space group I-43d (No. 220), 76 atoms in the conventional cell
Cell: a = 10.253 Å
Si ×12 at 0.5000 0.7500 0.8750
Bi ×16 at 0.9153 0.4153 0.0847
O ×48 at 0.6323 0.7876 0.5608
Volume 269.5 Å³ per formula unit, formation energy -41.30 eV per formula unit
Same arrangement of atoms: Bi4Ge3O12, Pb4V3O12

Bi9Si6O26
Space group P1 (No. 1), 82 atoms in the conventional cell
Cell: a = 9.613 Å, b = 9.618 Å, c = 14.140 Å, α = 89.75 °, β = 89.98 °, γ = 60.07 °
Si: neighbours 4 O at 1.61–1.65 Å
Bi: neighbours 6 to 9 O at 2.11–2.92 Å
O: neighbours 0 to 1 Si at 1.61–1.65 Å, 2 to 3 Bi at 2.11–2.92 Å
Volume 566.5 Å³ per formula unit, formation energy -82.59 eV per formula unit

BiSiO4
Space group P-1 (No. 2), 72 atoms in the conventional cell
Cell: a = 10.703 Å, b = 10.722 Å, c = 10.769 Å, α = 108.72 °, β = 108.64 °, γ = 108.66 °
Si ×2 at 0.8183 0.1230 0.2846
Si ×2 at 0.3521 0.2428 0.1010
Si ×2 at 0.1249 0.7868 0.3215
Si ×2 at 0.3973 0.6448 0.2567
Si ×2 at 0.2425 0.6002 0.8549
Si ×2 at 0.2155 0.1813 0.3790
Bi ×2 at 0.6553 0.9024 0.3495
Bi ×2 at 0.8520 0.6577 0.4025
Bi ×2 at 0.2861 0.8777 0.0658
Bi ×2 at 0.9040 0.8512 0.1574
Bi ×2 at 0.5651 0.2864 0.3767
Bi ×2 at 0.8784 0.5660 0.7828
O ×2 at 0.2386 0.5212 0.1110
O ×2 at 0.2254 0.3499 0.4430
O ×2 at 0.5269 0.6100 0.7410
O ×2 at 0.3765 0.5972 0.3806
O ×2 at 0.8220 0.1282 0.1412
O ×2 at 0.6097 0.2420 0.0231
O ×2 at 0.5697 0.1784 0.7011
O ×2 at 0.0113 0.1838 0.6482
O ×2 at 0.4430 0.3288 0.7501
O ×2 at 0.6413 0.8240 0.6276
O ×2 at 0.3275 0.2507 0.9430
O ×2 at 0.1738 0.1962 0.0650
O ×2 at 0.2480 0.4401 0.8280
O ×2 at 0.2795 0.9378 0.4456
O ×2 at 0.9378 0.9404 0.7739
O ×2 at 0.1256 0.6409 0.3240
O ×2 at 0.1979 0.5666 0.6786
O ×2 at 0.1517 0.0137 0.6873
O ×2 at 0.3500 0.9396 0.7240
O ×2 at 0.8799 0.3770 0.0943
O ×2 at 0.9361 0.2202 0.8450
O ×2 at 0.5960 0.8789 0.8767
O ×2 at 0.9426 0.2763 0.4365
O ×2 at 0.8133 0.8504 0.4861
Volume 81.5 Å³ per formula unit, formation energy -10.77 eV per formula unit